Relaxed crystal structure (computed, ±0.05 eV/atom)

Y3In5
Space group Cmcm (No. 63), 32 atoms in the conventional cell
Cell: a = 9.769 Å, b = 7.964 Å, c = 10.241 Å
Y ×4 at 0.5000 0.6221 0.7500; neighbours 9 In at 3.06–3.38 Å, 8 Y at 3.98–4.43 Å
Y ×8 at 0.7960 0.5000 0.0000; neighbours 10 In at 3.15–3.45 Å, 7 Y at 3.98–4.43 Å
In ×4 at 0.5000 0.0070 0.7500; neighbours 5 Y at 3.06–3.25 Å, 6 In at 3.09–3.26 Å
In ×8 at 0.5000 0.3078 0.5460; neighbours 4 In at 2.98–3.20 Å, 6 Y at 3.08–3.31 Å
In ×8 at 0.2835 0.2905 0.7500; neighbours 4 In at 2.98–3.26 Å, 6 Y at 3.08–3.45 Å
Volume 199.2 Å³ per formula unit, formation energy -0.609 eV/atom